Polymorphs of NaBeSb (computed, ±0.5 kcal/mol)

A) P6_3/mmc, 67.7 Å³ per formula unit, energy above the lowest 0.0 kcal/mol; a = 4.128 Å, c = 9.179 Å
   Na (0.000, 0.000, 0.500): 6 Sb at 3.31 Å, 6 Na at 4.13 Å
   Be (0.333, 0.667, 0.750): 3 Sb at 2.38 Å
   Sb (0.667, 0.333, 0.750): 3 Be at 2.38 Å, 6 Na at 3.31 Å
B) F-43m, 58.3 Å³ per formula unit, energy above the lowest 10.3 kcal/mol; a = 6.156 Å
   Na (0.750, 0.250, 0.750): 4 Be at 2.67 Å, 6 Sb at 3.08 Å
   Be (0.500, 0.500, 0.500): 4 Sb at 2.67 Å, 4 Na at 2.67 Å
   Sb (0.250, 0.750, 0.250): 4 Be at 2.67 Å, 6 Na at 3.08 Å

Polymorphs of NaBe4SbO7 (±7 meV/atom)

a) Cc, 115.4 Å³ per formula unit, relative energy 129 meV/atom; a = 5.426 Å, b = 9.401 Å, c = 9.341 Å, β = 104.5 °
   Na: 9 O at 2.37–2.85 Å
   Be: 4 O at 1.56–1.72 Å
   Sb: 6 O at 1.91–2.14 Å
   O: 2 to 3 Be at 1.56–1.72 Å, 0 to 1 Sb at 1.91–2.14 Å, 0 to 2 Na at 2.37–2.85 Å
b) P6_3mc, 111.9 Å³ per formula unit, relative energy 0 meV/atom; a = 5.411 Å, c = 8.822 Å
   Na: 12 O at 2.70 Å
   Be: 4 O at 1.63–1.65 Å
   Sb: 6 O at 1.96 Å
   O: 2 to 4 Be at 1.63–1.65 Å, 0 to 1 Sb at 1.96 Å, 0 to 2 Na at 2.70 Å